## Relaxed crystal structures (computed, ±0.7 kcal/mol per atom)

### PrB5O10
Space group P2_1/c (No. 14), 64 atoms in the conventional cell
Cell: a = 6.389 Å, b = 10.554 Å, c = 10.815 Å, β = 113.34 °
Pr ×4 at 0.7587 0.1355 0.6299
B ×4 at 0.5503 0.3209 0.3381
B ×4 at 0.2450 0.3778 0.1033
B ×4 at 0.2944 0.1553 0.3804
B ×4 at 0.6917 0.0031 0.1927
B ×4 at 0.9825 0.2589 0.4206
O ×4 at 0.4844 0.4348 0.3868
O ×4 at 0.4405 0.3096 0.1923
O ×4 at 0.5177 0.2095 0.4109
O ×4 at 0.7582 0.1112 0.1424
O ×4 at 0.0378 0.2976 0.0422
O ×4 at 0.7938 0.3306 0.3617
O ×4 at 0.6937 0.9281 0.5051
O ×4 at 0.8904 0.7536 0.6551
O ×4 at 0.1706 0.0233 0.6754
O ×4 at 0.7455 0.9266 0.7363
Volume 167.4 Å³ per formula unit, formation energy -955 kcal/mol

---

### PrSc3B4O12
Space group C2/c (No. 15), 80 atoms in the conventional cell
Cell: a = 7.672 Å, b = 9.829 Å, c = 11.993 Å, β = 105.25 °
Pr ×4 at 0.5000 0.5364 0.7500
Sc ×8 at 0.4520 0.7502 0.4743
Sc ×4 at 0.5000 0.0732 0.7500
B ×8 at 0.7555 0.0244 0.0006
B ×8 at 0.2977 0.8035 0.7739
O ×8 at 0.6622 0.7738 0.2052
O ×8 at 0.0962 0.0894 0.4303
O ×8 at 0.2951 0.9418 0.7593
O ×8 at 0.7534 0.8844 0.0053
O ×8 at 0.4321 0.2640 0.3518
O ×8 at 0.6128 0.9047 0.4317
Volume 218.1 Å³ per formula unit, formation energy -1572 kcal/mol

---

### Pr3BSi2O10
Space group Pbca (No. 61), 128 atoms in the conventional cell
Cell: a = 7.116 Å, b = 23.042 Å, c = 9.766 Å
Pr ×8 at 0.6395 0.4279 0.0098
Pr ×8 at 0.6759 0.3361 0.3650
Pr ×8 at 0.9080 0.1820 0.2319
Si ×8 at 0.6444 0.0784 0.1226
Si ×8 at 0.6847 0.2791 0.0612
B ×8 at 0.6550 0.9720 0.2552
O ×8 at 0.7332 0.9185 0.2388
O ×8 at 0.5756 0.9916 0.3708
O ×8 at 0.6619 0.0075 0.1364
O ×8 at 0.8274 0.1060 0.0481
O ×8 at 0.6480 0.1093 0.2735
O ×8 at 0.4644 0.1008 0.0376
O ×8 at 0.7029 0.2786 0.8949
O ×8 at 0.6313 0.2118 0.0975
O ×8 at 0.5353 0.3277 0.1093
O ×8 at 0.8717 0.2891 0.1540
Volume 200.1 Å³ per formula unit, formation energy -1302 kcal/mol

---

### Pr3WBO9
Space group P6_3 (No. 173), 28 atoms in the conventional cell
Cell: a = 8.667 Å, c = 5.471 Å
Pr ×6 at 0.6369 0.9128 0.7126
B ×2 at 0.0000 0.0000 0.3622
W ×2 at 0.3333 0.6667 0.2439
O ×6 at 0.8232 0.9537 0.3544
O ×6 at 0.2946 0.8149 0.0300
O ×6 at 0.4833 0.6254 0.4706
Volume 178.0 Å³ per formula unit, formation energy -1070 kcal/mol
Same arrangement of atoms: Nd3WBO9